Crystal structure (calculated, ±0.05 eV/atom)

### H6N2S
Space group P2_1/c (No. 14), 72 atoms in the conventional cell
Cell: a = 7.171 Å, b = 8.160 Å, c = 12.023 Å, β = 90.20 °
H ×4 at 0.3308 0.6281 0.8959
H ×4 at 0.5270 0.2949 0.2657
H ×4 at 0.8044 0.6550 0.0802
H ×4 at 0.3600 0.0710 0.2013
H ×4 at 0.5649 0.4336 0.6364
H ×4 at 0.6821 0.6601 0.5046
H ×4 at 0.4756 0.8460 0.6357
H ×4 at 0.7511 0.3854 0.1412
H ×4 at 0.9398 0.1485 0.0643
H ×4 at 0.9678 0.5229 0.7847
H ×4 at 0.9380 0.2967 0.4215
H ×4 at 0.2850 0.8272 0.7171
S ×4 at 0.0086 0.3676 0.7566
S ×4 at 0.3026 0.3227 0.0124
N ×4 at 0.1313 0.8495 0.0117
N ×4 at 0.5688 0.3230 0.7848
N ×4 at 0.7086 0.0996 0.9790
N ×4 at 0.4997 0.0509 0.2116
Volume 87.9 Å³ per formula unit, formation energy 0.027 eV/atom